## Polymorphs of MnFe3 (calculated, machine-learned potential, ±7 meV/atom)

1) P4/mmm, 46.0 Å³ per formula unit, energy above the lowest 0 meV/atom; a = 2.837 Å, c = 5.717 Å
   Mn (0.000, 0.000, 0.000): 10 Fe at 2.47–2.86 Å, 4 Mn at 2.84 Å
   Fe (0.500, 0.500, 0.747): 10 Fe at 2.45–2.89 Å, 4 Mn at 2.47 Å
   Fe (0.000, 0.000, 0.500): 12 Fe at 2.45–2.84 Å, 2 Mn at 2.86 Å

2) P-6m2, 42.6 Å³ per formula unit, energy above the lowest 30 meV/atom; a = 2.490 Å, c = 7.930 Å
   Mn (0.333, 0.667, 0.000): 12 Fe at 2.45–3.49 Å, 6 Mn at 2.49 Å
   Fe (0.333, 0.667, 0.500): 18 Fe at 2.45–3.49 Å
   Fe (0.000, 0.000, 0.250): 12 Fe at 2.45–3.49 Å, 6 Mn at 2.45–3.49 Å

---

## Polymorphs of Li4MnFe3P4O16

A) P-1, 287.7 Å³ per formula unit, energy above the lowest 0 meV/atom
   Li: 6 O at 2.05–2.19 Å
   Mn: 6 O at 2.11–2.26 Å
   Fe: 6 O at 2.05–2.26 Å
   P: 4 O at 1.52–1.55 Å
   O: 1 P at 1.52–1.55 Å, 1 to 2 Li at 2.05–2.19 Å, 0 to 2 Fe at 2.05–2.26 Å, 0 to 1 Mn at 2.11–2.26 Å

B) Pc, 287.6 Å³ per formula unit, energy above the lowest 0 meV/atom
   Li: 6 O at 2.06–2.19 Å
   Mn: 6 O at 2.10–2.27 Å
   Fe: 6 O at 2.04–2.25 Å
   P: 4 O at 1.52–1.55 Å
   O: 1 P at 1.52–1.55 Å, 1 to 2 Li at 2.06–2.19 Å, 0 to 2 Mn at 2.10–2.27 Å, 0 to 2 Fe at 2.04–2.25 Å

C) Pmn2_1, 287.6 Å³ per formula unit, energy above the lowest 0 meV/atom
   Li: 6 O at 2.06–2.17 Å
   Mn: 6 O at 2.11–2.25 Å
   Fe: 6 O at 2.05–2.24 Å
   P: 4 O at 1.52–1.55 Å
   O: 1 P at 1.52–1.55 Å, 1 to 2 Li at 2.06–2.17 Å, 0 to 2 Fe at 2.05–2.24 Å, 0 to 1 Mn at 2.11–2.25 Å

D) Pm, 287.6 Å³ per formula unit, energy above the lowest 0 meV/atom
   Li: 6 O at 2.06–2.18 Å
   Mn: 6 O at 2.10–2.25 Å
   Fe: 6 O at 2.05–2.24 Å
   P: 4 O at 1.52–1.55 Å
   O: 1 P at 1.52–1.55 Å, 1 to 2 Li at 2.06–2.18 Å, 0 to 2 Fe at 2.05–2.24 Å, 0 to 1 Mn at 2.10–2.25 Å